## Crystal structures (calculated, from a machine-learned potential, ±1.2 kcal/mol per atom)

### Sc2FeRuRh4B2
Space group P4/mbm (No. 127), 20 atoms in the conventional cell
Cell: a = 9.274 Å, c = 3.001 Å
Sc ×4 at 0.1739 0.6739 0.0000; neighbours 3 B at 2.67–2.79 Å, 2 Ru at 2.73 Å, 8 Rh at 2.82–2.92 Å, 2 Sc at 3.00 Å, 2 Fe at 3.43 Å
Fe ×2 at 0.0000 0.0000 0.0000; neighbours 8 Rh at 2.58 Å, 2 Fe at 3.00 Å, 4 Sc at 3.43 Å
B ×4 at 0.6229 0.1229 0.0000; neighbours 4 Rh at 2.18 Å, 2 Ru at 2.20 Å, 3 Sc at 2.67–2.79 Å
Ru ×2 at 0.0000 0.5000 0.5000; neighbours 4 B at 2.20 Å, 4 Sc at 2.73 Å, 4 Rh at 2.74 Å, 2 Ru at 3.00 Å
Rh ×8 at 0.0721 0.2139 0.5000; neighbours 2 B at 2.18 Å, 2 Fe at 2.58 Å, 1 Ru at 2.74 Å, 5 Rh at 2.81–3.00 Å, 4 Sc at 2.82–2.92 Å
Volume 129.0 Å³ per formula unit, formation energy -167 kcal/mol

### Na8Zn2Nb2Si5SO24
Space group P1 (No. 1), 126 atoms in the conventional cell
Cell: a = 9.006 Å, b = 9.012 Å, c = 21.739 Å, α = 90.30 °, β = 90.43 °, γ = 119.67 °
Na: neighbours 6 to 9 O at 2.22–3.04 Å
Nb: neighbours 6 O at 1.84–2.37 Å
Zn: neighbours 4 to 6 O at 1.92–2.30 Å
Si: neighbours 4 O at 1.57–1.73 Å
S: neighbours 4 O at 1.44–1.52 Å
O: neighbours 0 to 1 Si at 1.57–1.73 Å, 0 to 1 Zn at 1.92–2.30 Å, 0 to 4 Na at 2.22–3.04 Å, 0 to 1 Nb at 1.84–2.37 Å, 0 to 1 S at 1.44–1.52 Å
Volume 511.0 Å³ per formula unit, formation energy -2459 kcal/mol